## Lowest-energy products of mixtures of solids, 0 K (calculated, from a machine-learned potential)

CeI3 + ScI3: no products of lower energy found

Ac2O3 + CeO2: no products of lower energy found

BaI2 + TlI3: no products of lower energy found

SrTe + Sn: no products of lower energy found